Relaxed crystal structures (computed, machine-learned potential, ±0.05 eV per atom)

### Rb3SnP3Se11
Space group P2_1/c (No. 14), 72 atoms in the conventional cell
Cell: a = 21.801 Å, b = 7.276 Å, c = 13.822 Å, β = 106.83 °
Rb ×4 at 0.9300 0.4740 0.1576; neighbours 10 Se at 3.47–4.19 Å
Rb ×4 at 0.4901 0.1675 0.1138; neighbours 11 Se at 3.51–4.04 Å
Rb ×4 at 0.7689 0.6302 0.4902; neighbours 11 Se at 3.54–4.33 Å
Sn ×4 at 0.7204 0.3643 0.7803; neighbours 6 Se at 2.62–2.78 Å
P ×4 at 0.6016 0.1410 0.3728; neighbours 3 Se at 2.13–2.21 Å, 1 P at 2.23 Å
P ×4 at 0.6740 0.3737 0.0241; neighbours 3 Se at 2.13–2.22 Å, 1 P at 2.23 Å
P ×4 at 0.8888 0.5602 0.8073; neighbours 4 Se at 2.14–2.29 Å
Se ×4 at 0.5063 0.3504 0.8837; neighbours 1 P at 2.13 Å, 4 Rb at 3.51–3.77 Å
Se ×4 at 0.3735 0.1043 0.7018; neighbours 1 P at 2.21 Å, 1 Sn at 2.76 Å, 3 Rb at 3.53–3.95 Å
Se ×4 at 0.9179 0.5277 0.6720; neighbours 1 P at 2.15 Å, 4 Rb at 3.47–3.67 Å
Se ×4 at 0.2324 0.6314 0.0104; neighbours 1 P at 2.22 Å, 1 Sn at 2.78 Å, 3 Rb at 3.63–3.71 Å
Se ×4 at 0.3452 0.8966 0.9174; neighbours 1 P at 2.21 Å, 1 Sn at 2.70 Å, 3 Rb at 3.54–4.03 Å
Se ×4 at 0.9460 0.7671 0.4246; neighbours 1 P at 2.14 Å, 4 Rb at 3.55–4.33 Å
Se ×4 at 0.8089 0.1218 0.7769; neighbours 1 Se at 2.34 Å, 1 Sn at 2.62 Å, 2 Rb at 3.56–3.78 Å
Se ×4 at 0.7870 0.8424 0.2641; neighbours 1 P at 2.24 Å, 1 Sn at 2.63 Å, 2 Rb at 3.61–3.70 Å
Se ×4 at 0.3702 0.6211 0.7043; neighbours 1 P at 2.21 Å, 1 Sn at 2.71 Å, 3 Rb at 3.68–3.88 Å
Se ×4 at 0.1089 0.7133 0.1104; neighbours 1 P at 2.29 Å, 1 Se at 2.34 Å, 2 Rb at 3.80–4.02 Å
Se ×4 at 0.6572 0.6111 0.1027; neighbours 1 P at 2.13 Å, 2 Rb at 3.75–4.04 Å
Volume 524.7 Å³ per formula unit, formation energy -10.88 eV per formula unit

### Rb5SnP3Se15
Space group P-1 (No. 2), 48 atoms in the conventional cell
Cell: a = 7.149 Å, b = 11.656 Å, c = 19.081 Å, α = 86.81 °, β = 79.93 °, γ = 72.40 °
Rb ×2 at 0.5809 0.3546 0.2457; neighbours 11 Se at 3.43–4.13 Å
Rb ×2 at 0.2968 0.8647 0.0384; neighbours 10 Se at 3.34–4.27 Å
Rb ×2 at 0.3319 0.8530 0.4551; neighbours 10 Se at 3.38–4.37 Å
Rb ×2 at 0.0592 0.4050 0.8815; neighbours 8 Se at 3.38–3.73 Å
Rb ×2 at 0.0014 0.6138 0.3729; neighbours 9 Se at 3.39–4.30 Å
Sn ×2 at 0.8351 0.9006 0.7415; neighbours 6 Se at 2.64–2.76 Å
P ×2 at 0.4121 0.7395 0.2524; neighbours 4 Se at 2.15–2.28 Å
P ×2 at 0.2320 0.2241 0.4364; neighbours 4 Se at 2.15–2.28 Å
P ×2 at 0.9759 0.7687 0.9282; neighbours 4 Se at 2.15–2.27 Å
Se ×2 at 0.9387 0.3221 0.3985; neighbours 1 P at 2.28 Å, 1 Se at 2.32 Å, 3 Rb at 3.56–4.13 Å
Se ×2 at 0.1511 0.8362 0.6393; neighbours 1 Se at 2.32 Å, 1 Sn at 2.66 Å, 2 Rb at 3.43–3.54 Å
Se ×2 at 0.5839 0.9029 0.6499; neighbours 1 P at 2.23 Å, 1 Sn at 2.71 Å, 2 Rb at 3.53–3.88 Å
Se ×2 at 0.8216 0.8732 0.4670; neighbours 1 P at 2.15 Å, 4 Rb at 3.38–3.63 Å
Se ×2 at 0.1175 0.3376 0.2291; neighbours 1 Se at 2.35 Å, 1 Sn at 2.73 Å, 4 Rb at 3.45–4.14 Å
Se ×2 at 0.5989 0.3572 0.8390; neighbours 1 P at 2.15 Å, 4 Rb at 3.39–3.73 Å
Se ×2 at 0.1231 0.8746 0.2922; neighbours 1 P at 2.22 Å, 1 Sn at 2.75 Å, 2 Rb at 3.60–3.64 Å
Se ×2 at 0.9429 0.1031 0.1535; neighbours 1 P at 2.22 Å, 1 Sn at 2.76 Å, 3 Rb at 3.57–4.26 Å
Se ×2 at 0.8053 0.8549 0.0265; neighbours 1 P at 2.16 Å, 4 Rb at 3.34–3.60 Å
Se ×2 at 0.4753 0.3808 0.6635; neighbours 1 P at 2.17 Å, 4 Rb at 3.43–3.70 Å
Se ×2 at 0.6610 0.6246 0.5526; neighbours 1 P at 2.16 Å, 4 Rb at 3.50–3.92 Å
Se ×2 at 0.7635 0.3771 0.0577; neighbours 1 P at 2.15 Å, 4 Rb at 3.49–3.70 Å
Se ×2 at 0.6345 0.8469 0.2352; neighbours 1 P at 2.28 Å, 1 Se at 2.33 Å, 3 Rb at 3.68–4.37 Å
Se ×2 at 0.5120 0.9934 0.8358; neighbours 1 Se at 2.33 Å, 1 Sn at 2.64 Å, 2 Rb at 3.65–4.27 Å
Se ×2 at 0.7389 0.7053 0.8907; neighbours 1 P at 2.27 Å, 1 Se at 2.35 Å, 3 Rb at 3.55–3.97 Å
Volume 746.2 Å³ per formula unit, formation energy -16.48 eV per formula unit

### Re3P4
Space group C2/m (No. 12), 14 atoms in the conventional cell
Cell: a = 12.118 Å, b = 3.009 Å, c = 6.042 Å, β = 114.10 °
Re ×4 at 0.2636 0.0000 0.3190; neighbours 6 P at 2.38–2.56 Å, 5 Re at 2.78–3.01 Å
Re ×2 at 0.5000 0.5000 0.0000; neighbours 6 P at 2.40 Å, 4 Re at 2.98–3.01 Å
P ×4 at 0.0833 0.0000 0.4365; neighbours 4 Re at 2.38–2.56 Å, 1 P at 2.44 Å
P ×4 at 0.3513 0.0000 0.0264; neighbours 5 Re at 2.40–2.49 Å
Volume 100.5 Å³ per formula unit, formation energy -2.68 eV per formula unit

### Re2P5
Space group P-1 (No. 2), 28 atoms in the conventional cell
Cell: a = 7.318 Å, b = 8.217 Å, c = 8.326 Å, α = 69.78 °, β = 67.68 °, γ = 87.12 °
Re ×2 at 0.5744 0.4226 0.1426; neighbours 6 P at 2.27–2.54 Å, 3 Re at 2.85–2.95 Å
Re ×2 at 0.0561 0.0889 0.0977; neighbours 6 P at 2.33–2.58 Å, 3 Re at 2.87–2.93 Å
Re ×2 at 0.1786 0.5198 0.2505; neighbours 6 P at 2.28–2.46 Å, 2 Re at 2.85–2.95 Å
Re ×2 at 0.6953 0.8585 0.2903; neighbours 6 P at 2.28–2.55 Å, 2 Re at 2.88–2.93 Å
P ×2 at 0.0235 0.7812 0.1690; neighbours 4 Re at 2.38–2.39 Å
P ×2 at 0.7282 0.1575 0.2600; neighbours 1 P at 2.21 Å, 3 Re at 2.40–2.47 Å
P ×2 at 0.5341 0.3061 0.9456; neighbours 1 P at 2.09 Å, 3 Re at 2.27–2.30 Å
P ×2 at 0.7188 0.7476 0.5953; neighbours 1 P at 2.25 Å, 3 Re at 2.38–2.45 Å
P ×2 at 0.8633 0.9596 0.6321; neighbours 3 P at 2.22–2.25 Å, 1 Re at 2.43 Å
P ×2 at 0.6800 0.1648 0.5361; neighbours 3 P at 2.21–2.23 Å, 1 Re at 2.55 Å
P ×2 at 0.6017 0.9159 0.0457; neighbours 2 P at 2.09–2.15 Å, 2 Re at 2.28–2.33 Å
P ×2 at 0.1612 0.5839 0.5207; neighbours 2 P at 2.20–2.23 Å, 2 Re at 2.44–2.46 Å
P ×2 at 0.3756 0.4513 0.6372; neighbours 2 P at 2.20 Å, 2 Re at 2.44–2.54 Å
P ×2 at 0.8934 0.5866 0.9514; neighbours 1 P at 2.25 Å, 3 Re at 2.37–2.58 Å
Volume 108.2 Å³ per formula unit, formation energy -2.80 eV per formula unit

### ReP3
Space group Pnma (No. 62), 16 atoms in the conventional cell
Cell: a = 15.339 Å, b = 3.114 Å, c = 5.122 Å
Re ×4 at 0.6498 0.2500 0.8494; neighbours 6 P at 2.35–2.45 Å, 2 Re at 3.11 Å
P ×4 at 0.5127 0.2500 0.6468; neighbours 3 P at 2.19 Å, 1 Re at 2.35 Å
P ×4 at 0.8819 0.2500 0.6796; neighbours 2 P at 2.19–2.22 Å, 2 Re at 2.35 Å
P ×4 at 0.7931 0.2500 0.0214; neighbours 1 P at 2.22 Å, 3 Re at 2.37–2.45 Å
Volume 61.2 Å³ per formula unit, formation energy -1.50 eV per formula unit

### Zr9Re4P
Space group P6_3/mmc (No. 194), 28 atoms in the conventional cell
Cell: a = 8.545 Å, c = 8.692 Å
Zr ×12 at 0.8032 0.6064 0.9519; neighbours 1 P at 2.68 Å, 4 Re at 2.91–3.08 Å, 9 Zr at 3.03–3.51 Å
Zr ×6 at 0.4623 0.9245 0.7500; neighbours 2 Re at 2.91 Å, 1 P at 3.03 Å, 10 Zr at 3.19–3.31 Å
Re ×6 at 0.1070 0.2140 0.7500; neighbours 4 Re at 2.69–2.74 Å, 8 Zr at 2.91–3.08 Å
Re ×2 at 0.0000 0.0000 0.0000; neighbours 6 Re at 2.69 Å, 6 Zr at 2.94 Å
P ×2 at 0.6667 0.3333 0.7500; neighbours 9 Zr at 2.68–3.03 Å
Volume 274.8 Å³ per formula unit, formation energy -6.05 eV per formula unit
Same arrangement of atoms: Hf9W4B, Hf9W4As, Zr9Mo4Fe, Zr9Re4B

### RhP3
Space group Im-3 (No. 204), 32 atoms in the conventional cell
Cell: a = 7.977 Å
P ×24 at 0.8555 0.5000 0.3601; neighbours 2 P at 2.23–2.31 Å, 2 Rh at 2.34 Å
Rh ×8 at 0.7500 0.7500 0.2500; neighbours 6 P at 2.34 Å
Volume 63.5 Å³ per formula unit, formation energy -2.55 eV per formula unit
Same arrangement of atoms: IrSb3, CoP3, RhSb3, CoAs3

### Rh3P2
Space group P-4m2 (No. 115), 5 atoms in the conventional cell
Cell: a = 3.312 Å, c = 6.218 Å
P ×2 at 0.5000 0.0000 0.2556; neighbours 7 Rh at 2.30–2.44 Å
Rh ×1 at 0.0000 0.0000 0.0000; neighbours 4 P at 2.30 Å, 8 Rh at 2.83–3.31 Å
Rh ×2 at 0.5000 0.0000 0.6316; neighbours 5 P at 2.34–2.44 Å, 10 Rh at 2.83–3.31 Å
Volume 68.2 Å³ per formula unit, formation energy -3.43 eV per formula unit